## Crystal structures (calculated, machine-learned potential, ±1.5 kcal/mol per atom)

UPd2Ge2
Space group I4/mmm (No. 139), 10 atoms in the conventional cell
Cell: a = 4.143 Å, c = 10.355 Å
U ×2 at 0.0000 0.0000 0.0000; neighbours 8 Ge at 3.17 Å, 8 Pd at 3.32 Å, 4 U at 4.14 Å
Ge ×4 at 0.0000 0.0000 0.6166; neighbours 1 Ge at 2.41 Å, 4 Pd at 2.49 Å, 4 U at 3.17 Å
Pd ×4 at 0.5000 0.0000 0.7500; neighbours 4 Ge at 2.49 Å, 4 Pd at 2.93 Å, 4 U at 3.32 Å
Volume 88.9 Å³ per formula unit, formation energy -77 kcal/mol

---

CoU2As2O20
Space group P-1 (No. 2), 50 atoms in the conventional cell
Cell: a = 7.154 Å, b = 8.524 Å, c = 12.185 Å, α = 84.59 °, β = 84.41 °, γ = 80.77 °
U ×2 at 0.7796 0.2772 0.5890; neighbours 6 O at 1.80–2.25 Å
U ×2 at 0.7709 0.7795 0.0869; neighbours 6 O at 1.79–2.27 Å
Co ×2 at 0.6856 0.6531 0.7431; neighbours 6 O at 1.68–1.93 Å
As ×2 at 0.7566 0.1283 0.8769; neighbours 4 O at 1.67–1.69 Å
As ×2 at 0.7443 0.6288 0.3754; neighbours 4 O at 1.66–1.70 Å
O ×2 at 0.8084 0.9411 0.9344; neighbours 1 As at 1.68 Å, 1 U at 2.23 Å
O ×2 at 0.8154 0.1104 0.5046; neighbours 1 U at 1.80 Å
O ×2 at 0.8072 0.6131 0.9997; neighbours 1 U at 1.82 Å
O ×2 at 0.9150 0.2392 0.9059; neighbours 1 As at 1.67 Å, 1 U at 2.24 Å
O ×2 at 0.5391 0.2093 0.9236; neighbours 1 As at 1.67 Å, 1 U at 2.22 Å
O ×2 at 0.5313 0.7296 0.4228; neighbours 1 As at 1.70 Å, 1 U at 2.25 Å
O ×2 at 0.9119 0.7306 0.4054; neighbours 1 As at 1.67 Å, 1 U at 2.20 Å
O ×2 at 0.7739 0.4460 0.4413; neighbours 1 As at 1.68 Å, 1 U at 2.19 Å
O ×2 at 0.7674 0.1154 0.7386; neighbours 1 As at 1.69 Å, 1 U at 2.18 Å
O ×2 at 0.7272 0.4518 0.6774; neighbours 1 U at 1.89 Å, 1 Co at 1.93 Å
O ×2 at 0.7314 0.9430 0.1729; neighbours 1 U at 1.79 Å
O ×2 at 0.7483 0.6092 0.2407; neighbours 1 As at 1.66 Å, 1 U at 2.27 Å
O ×2 at 0.6039 0.8114 0.8262; neighbours 1 Co at 1.75 Å
O ×2 at 0.4620 0.7038 0.6866; neighbours 1 Co at 1.78 Å
O ×2 at 0.8292 0.7366 0.6454; neighbours 1 Co at 1.68 Å
O ×2 at 0.8890 0.5661 0.8279; neighbours 1 Co at 1.88 Å
O ×2 at 0.5027 0.5863 0.8492; neighbours 1 Co at 1.86 Å
O ×2 at 0.0798 0.8126 0.7575; neighbours 1 O at 1.17 Å
O ×2 at 0.0787 0.7077 0.8273; neighbours 1 O at 1.17 Å
O ×2 at 0.5721 0.9658 0.4845; neighbours 1 O at 1.15 Å
Volume 363.8 Å³ per formula unit, formation energy -668 kcal/mol

---

Ca2MnAlO5
Space group Ima2 (No. 46), 36 atoms in the conventional cell
Cell: a = 14.839 Å, b = 5.487 Å, c = 5.232 Å
Ca ×8 at 0.8884 0.5273 0.0071; neighbours 8 O at 2.29–2.88 Å
Mn ×4 at 0.5000 0.0000 0.9979; neighbours 6 O at 1.90–2.24 Å
Al ×4 at 0.7500 0.0718 0.0388; neighbours 4 O at 1.74–1.80 Å
O ×4 at 0.7500 0.1415 0.3749; neighbours 2 Al at 1.79 Å, 2 Ca at 2.36 Å
O ×8 at 0.8518 0.5690 0.4685; neighbours 1 Al at 1.74 Å, 1 Mn at 2.24 Å, 3 Ca at 2.29–2.88 Å
O ×8 at 0.5130 0.2530 0.7487; neighbours 2 Mn at 1.90–1.91 Å, 4 Ca at 2.47–2.59 Å
Volume 106.5 Å³ per formula unit, formation energy -634 kcal/mol

---

RbPrNb2O7
Space group C2/m (No. 12), 44 atoms in the conventional cell
Cell: a = 7.723 Å, b = 7.654 Å, c = 11.541 Å, β = 108.90 °
Rb ×2 at 0.0000 0.5000 0.0000; neighbours 8 O at 2.92–3.27 Å
Rb ×2 at 0.5000 0.5000 0.0000; neighbours 10 O at 2.93–3.55 Å
Pr ×4 at 0.7387 0.5000 0.4971; neighbours 12 O at 2.40–3.19 Å
Nb ×8 at 0.0987 0.2514 0.7060; neighbours 6 O at 1.76–2.29 Å
O ×4 at 0.0000 0.1980 0.5000; neighbours 2 Nb at 2.29 Å, 4 Pr at 2.40–3.06 Å
O ×8 at 0.1840 0.2858 0.8654; neighbours 1 Nb at 1.76 Å, 4 Rb at 2.92–3.27 Å
O ×4 at 0.0861 0.5000 0.6426; neighbours 2 Nb at 2.03 Å, 2 Pr at 2.42–2.66 Å
O ×8 at 0.1742 0.2838 0.3337; neighbours 2 Nb at 1.97–2.02 Å, 2 Pr at 2.48–2.81 Å
O ×4 at 0.5446 0.5000 0.7030; neighbours 2 Nb at 1.97 Å, 2 Pr at 2.62–3.19 Å, 1 Rb at 3.55 Å
Volume 161.4 Å³ per formula unit, formation energy -782 kcal/mol

---

Hf6CoBi2
Space group P-62m (No. 189), 9 atoms in the conventional cell
Cell: a = 7.759 Å, c = 3.607 Å
Hf ×3 at 0.6088 0.0000 0.0000; neighbours 4 Bi at 3.00 Å, 1 Co at 3.04 Å, 12 Hf at 3.20–4.15 Å
Hf ×3 at 0.2373 0.0000 0.5000; neighbours 2 Co at 2.58 Å, 2 Bi at 3.03 Å, 10 Hf at 3.19–3.61 Å
Co ×1 at 0.0000 0.0000 0.0000; neighbours 9 Hf at 2.58–3.04 Å
Bi ×2 at 0.3333 0.6667 0.5000; neighbours 9 Hf at 3.00–3.03 Å, 2 Bi at 3.61 Å
Volume 188.0 Å³ per formula unit, formation energy -78 kcal/mol

---

K2VH4C4O9
Space group Pbca (No. 61), 160 atoms in the conventional cell
Cell: a = 6.878 Å, b = 14.346 Å, c = 20.573 Å
K ×8 at 0.7825 0.9659 0.9451; neighbours 8 O at 2.69–3.20 Å
K ×8 at 0.9063 0.1041 0.1984; neighbours 8 O at 2.67–3.49 Å
V ×8 at 0.0645 0.1960 0.6100; neighbours 6 O at 1.60–2.20 Å
H ×8 at 0.3220 0.0471 0.8476; neighbours 1 C at 1.10 Å
H ×8 at 0.5042 0.7196 0.8554; neighbours 1 C at 1.10 Å
H ×8 at 0.7942 0.7391 0.5333; neighbours 1 C at 1.10 Å
H ×8 at 0.8348 0.6356 0.7561; neighbours 1 C at 1.10 Å
C ×8 at 0.5691 0.7889 0.8474; neighbours 1 H at 1.10 Å, 2 O at 1.23–1.29 Å
C ×8 at 0.1865 0.7105 0.4841; neighbours 1 H at 1.10 Å, 2 O at 1.24–1.27 Å
C ×8 at 0.7062 0.9552 0.0999; neighbours 1 H at 1.10 Å, 2 O at 1.23–1.29 Å
C ×8 at 0.2363 0.4169 0.2131; neighbours 1 H at 1.10 Å, 2 O at 1.23–1.28 Å
O ×8 at 0.9126 0.2135 0.6679; neighbours 1 V at 1.60 Å, 1 K at 2.69 Å
O ×8 at 0.7521 0.2019 0.3648; neighbours 1 C at 1.29 Å, 1 V at 2.02 Å, 2 K at 2.93–3.05 Å
O ×8 at 0.8375 0.0051 0.0784; neighbours 1 C at 1.23 Å, 3 K at 2.69–2.89 Å
O ×8 at 0.5290 0.3520 0.6762; neighbours 1 C at 1.23 Å, 2 K at 2.71–2.79 Å
O ×8 at 0.8248 0.0179 0.7618; neighbours 1 C at 1.23 Å, 2 K at 2.67–2.70 Å
O ×8 at 0.5943 0.5957 0.5642; neighbours 1 C at 1.29 Å, 1 V at 2.04 Å, 2 K at 2.91–3.20 Å
O ×8 at 0.2746 0.3378 0.0327; neighbours 1 C at 1.24 Å, 1 V at 2.20 Å, 1 K at 2.85 Å
O ×8 at 0.2215 0.4045 0.1515; neighbours 1 C at 1.28 Å, 1 V at 1.99 Å, 1 K at 2.75 Å
O ×8 at 0.5263 0.7057 0.0461; neighbours 1 C at 1.27 Å, 1 V at 2.03 Å, 2 K at 2.98–3.49 Å
Volume 253.7 Å³ per formula unit, formation energy -668 kcal/mol

---

DyAuAl
Space group Pnma (No. 62), 12 atoms in the conventional cell
Cell: a = 7.130 Å, b = 4.430 Å, c = 7.682 Å
Dy ×4 at 0.5076 0.7500 0.6983; neighbours 6 Au at 3.01–3.42 Å, 6 Al at 3.08–3.30 Å, 6 Dy at 3.65–4.43 Å
Al ×4 at 0.6748 0.7500 0.0793; neighbours 4 Au at 2.60–2.76 Å, 6 Dy at 3.08–3.30 Å
Au ×4 at 0.7879 0.7500 0.4062; neighbours 4 Al at 2.60–2.76 Å, 6 Dy at 3.01–3.42 Å
Volume 60.7 Å³ per formula unit, formation energy -58 kcal/mol

---

Y7C3I6O
Space group Pmma (No. 51), 34 atoms in the conventional cell
Cell: a = 22.409 Å, b = 3.826 Å, c = 10.759 Å
Y ×4 at 0.9694 0.5000 0.6444; neighbours 3 C at 2.50–2.56 Å, 3 I at 3.16–3.19 Å
Y ×4 at 0.6660 0.0000 0.7124; neighbours 1 O at 2.16 Å, 2 C at 2.48 Å, 3 I at 2.97–3.29 Å
Y ×2 at 0.7500 0.5000 0.5126; neighbours 2 O at 2.20 Å, 2 C at 2.61 Å, 3 I at 3.05–4.05 Å
Y ×4 at 0.6056 0.0000 0.4319; neighbours 3 C at 2.48–2.58 Å, 3 I at 3.07–3.57 Å
C ×4 at 0.1377 0.5000 0.4219; neighbours 6 Y at 2.48–2.61 Å
C ×2 at 0.0000 0.0000 0.5000; neighbours 6 Y at 2.48–2.56 Å
I ×2 at 0.2500 0.5000 0.1107; neighbours 5 Y at 3.29–4.05 Å
I ×2 at 0.2500 0.0000 0.7087; neighbours 4 Y at 3.05–3.57 Å
I ×4 at 0.0587 0.0000 0.1262; neighbours 3 Y at 2.97–3.19 Å
I ×4 at 0.9079 0.5000 0.2103; neighbours 3 Y at 3.07–3.16 Å
O ×2 at 0.7500 0.0000 0.6140; neighbours 4 Y at 2.16–2.20 Å
Volume 461.2 Å³ per formula unit, formation energy -589 kcal/mol